Relaxed crystal structure (computed, machine-learned potential, ±0.03 eV/atom)

Ca4Al6WO16
Space group P1 (No. 1), 54 atoms in the conventional cell
Cell: a = 7.912 Å, b = 8.023 Å, c = 13.101 Å, α = 89.95 °, β = 89.96 °, γ = 70.51 °
Ca ×1 at 0.5730 0.9550 0.9594; neighbours 6 O at 2.25–2.92 Å
Ca ×1 at 0.2307 0.7358 0.7625; neighbours 8 O at 2.29–3.08 Å
Ca ×1 at 0.7321 0.2365 0.2372; neighbours 8 O at 2.29–3.08 Å
Ca ×1 at 0.0700 0.4569 0.0409; neighbours 6 O at 2.25–2.98 Å
Ca ×1 at 0.7440 0.2893 0.7212; neighbours 6 O at 2.34–2.65 Å
Ca ×1 at 0.4830 0.9783 0.4974; neighbours 7 O at 2.35–2.64 Å
Ca ×1 at 0.9831 0.4785 0.5026; neighbours 7 O at 2.35–2.65 Å
Ca ×1 at 0.2438 0.7893 0.2789; neighbours 6 O at 2.34–2.64 Å
Al ×1 at 0.4060 0.3533 0.8752; neighbours 4 O at 1.74–1.75 Å
Al ×1 at 0.6337 0.6236 0.1209; neighbours 4 O at 1.73–1.76 Å
Al ×1 at 0.9058 0.8547 0.1250; neighbours 4 O at 1.74–1.75 Å
Al ×1 at 0.2723 0.7421 0.0035; neighbours 4 O at 1.73–1.76 Å
Al ×1 at 0.8543 0.8844 0.3779; neighbours 4 O at 1.71–1.75 Å
Al ×1 at 0.2341 0.7463 0.5143; neighbours 4 O at 1.71–1.75 Å
Al ×1 at 0.3544 0.3840 0.6223; neighbours 4 O at 1.71–1.75 Å
Al ×1 at 0.7732 0.2433 0.9963; neighbours 4 O at 1.73–1.76 Å
Al ×1 at 0.1348 0.1222 0.8789; neighbours 4 O at 1.73–1.76 Å
Al ×1 at 0.1246 0.1140 0.6275; neighbours 4 O at 1.73 Å
Al ×1 at 0.6245 0.6142 0.3724; neighbours 4 O at 1.73 Å
Al ×1 at 0.7342 0.2466 0.4858; neighbours 4 O at 1.71–1.76 Å
W ×1 at 0.2454 0.2574 0.2758; neighbours 4 O at 1.76–1.79 Å
W ×1 at 0.7442 0.7570 0.7243; neighbours 4 O at 1.76–1.79 Å
O ×1 at 0.0674 0.8272 0.4259; neighbours 2 Al at 1.71 Å, 1 Ca at 2.34 Å
O ×1 at 0.1920 0.5839 0.5872; neighbours 2 Al at 1.73 Å, 2 Ca at 2.37–2.67 Å
O ×1 at 0.4251 0.7067 0.4392; neighbours 2 Al at 1.74 Å, 2 Ca at 2.49 Å
O ×1 at 0.7609 0.7283 0.4182; neighbours 2 Al at 1.73 Å, 2 Ca at 2.44–2.64 Å
O ×1 at 0.2568 0.8937 0.6079; neighbours 2 Al at 1.75 Å, 2 Ca at 2.43–2.56 Å
O ×1 at 0.8189 0.6894 0.0915; neighbours 2 Al at 1.74–1.76 Å, 2 Ca at 2.32–2.92 Å
O ×1 at 0.0658 0.2821 0.1883; neighbours 1 W at 1.78 Å, 2 Ca at 2.39–2.86 Å
O ×1 at 0.5649 0.7808 0.8118; neighbours 1 W at 1.78 Å, 2 Ca at 2.40–2.86 Å
O ×1 at 0.1369 0.7459 0.1103; neighbours 2 Al at 1.75 Å, 2 Ca at 2.43–2.70 Å
O ×1 at 0.6920 0.0842 0.4131; neighbours 2 Al at 1.73 Å, 2 Ca at 2.37–2.67 Å
O ×1 at 0.7570 0.3940 0.3919; neighbours 2 Al at 1.75 Å, 2 Ca at 2.43–2.56 Å
O ×1 at 0.5675 0.3276 0.5743; neighbours 2 Al at 1.71 Å, 1 Ca at 2.34 Å
O ×1 at 0.7988 0.5492 0.6596; neighbours 1 W at 1.79 Å, 2 Ca at 2.41–2.47 Å
O ×1 at 0.6945 0.4011 0.0908; neighbours 2 Al at 1.73 Å, 1 Ca at 2.29 Å
O ×1 at 0.3218 0.1856 0.9075; neighbours 2 Al at 1.74–1.76 Å, 2 Ca at 2.32–2.98 Å
O ×1 at 0.1921 0.8998 0.9090; neighbours 2 Al at 1.73 Å, 1 Ca at 2.29 Å
O ×1 at 0.3933 0.4264 0.7496; neighbours 2 Al at 1.74 Å, 2 Ca at 2.39–2.65 Å
O ×1 at 0.8939 0.9269 0.2506; neighbours 2 Al at 1.74 Å, 2 Ca at 2.39–2.64 Å
O ×1 at 0.4323 0.2674 0.2059; neighbours 1 W at 1.76 Å, 1 Ca at 2.34 Å
O ×1 at 0.4668 0.7702 0.0477; neighbours 2 Al at 1.73 Å, 1 Ca at 2.25 Å
O ×1 at 0.2990 0.0493 0.3403; neighbours 1 W at 1.79 Å, 2 Ca at 2.41–2.47 Å
O ×1 at 0.1808 0.4354 0.3636; neighbours 1 W at 1.77 Å, 1 Ca at 2.35 Å
O ×1 at 0.6375 0.2472 0.8898; neighbours 2 Al at 1.75 Å, 2 Ca at 2.43–2.72 Å
O ×1 at 0.7858 0.0425 0.0559; neighbours 2 Al at 1.74–1.76 Å, 2 Ca at 2.39–2.80 Å
O ×1 at 0.5542 0.6414 0.2464; neighbours 2 Al at 1.73–1.75 Å, 2 Ca at 2.38–3.08 Å
O ×1 at 0.9684 0.2701 0.9520; neighbours 2 Al at 1.73 Å, 1 Ca at 2.25 Å
O ×1 at 0.0545 0.1409 0.7536; neighbours 2 Al at 1.73–1.75 Å, 2 Ca at 2.38–3.08 Å
O ×1 at 0.6795 0.9354 0.6366; neighbours 1 W at 1.77 Å, 1 Ca at 2.35 Å
O ×1 at 0.9307 0.7674 0.7945; neighbours 1 W at 1.76 Å, 1 Ca at 2.34 Å
O ×1 at 0.9253 0.2067 0.5607; neighbours 2 Al at 1.74 Å, 2 Ca at 2.49 Å
O ×1 at 0.2612 0.2281 0.5817; neighbours 2 Al at 1.73 Å, 2 Ca at 2.44–2.65 Å
O ×1 at 0.2851 0.5406 0.9446; neighbours 2 Al at 1.74–1.76 Å, 2 Ca at 2.39–2.81 Å
Volume 391.9 Å³ per formula unit, formation energy -3.296 eV/atom